# Crystal structures (calculated, ±0.7 kcal/mol per atom)

### LiFeVO4
Space group P1 (No. 1), 21 atoms in the conventional cell
Cell: a = 5.117 Å, b = 5.851 Å, c = 7.740 Å, α = 101.35 °, β = 107.97 °, γ = 93.08 °
Li ×1 at 0.0102 0.5043 0.9994
Li ×1 at 0.0073 0.3433 0.3388
Li ×1 at 0.9780 0.1630 0.6533
V ×1 at 0.5373 0.7606 0.0064
V ×1 at 0.4464 0.0665 0.3224
V ×1 at 0.4824 0.9067 0.6665
Fe ×1 at 0.4929 0.2579 0.9979
Fe ×1 at 0.5437 0.5825 0.3486
Fe ×1 at 0.5069 0.4145 0.6673
O ×1 at 0.7342 0.5513 0.1557
O ×1 at 0.6945 0.0392 0.1559
O ×1 at 0.7188 0.3469 0.4782
O ×1 at 0.6946 0.9009 0.5035
O ×1 at 0.7166 0.2171 0.8205
O ×1 at 0.7160 0.7186 0.8295
O ×1 at 0.2804 0.2909 0.1829
O ×1 at 0.2970 0.7871 0.1769
O ×1 at 0.2638 0.1179 0.5056
O ×1 at 0.2998 0.6117 0.5084
O ×1 at 0.2937 0.9510 0.8283
O ×1 at 0.2871 0.4705 0.8564
Volume 71.5 Å³ per formula unit, formation energy -340 kcal/mol

---

### Li2FeV2O6
Space group Cc (No. 9), 44 atoms in the conventional cell
Cell: a = 8.848 Å, b = 4.979 Å, c = 9.890 Å, β = 93.16 °
Li ×4 at 0.6249 0.8570 0.7447
Li ×4 at 0.8053 0.3566 0.7435
V ×4 at 0.5883 0.7869 0.0114
V ×4 at 0.9230 0.2011 0.4860
Fe ×4 at 0.7615 0.2939 0.0039
O ×4 at 0.5993 0.5246 0.6073
O ×4 at 0.5868 0.8931 0.3997
O ×4 at 0.9193 0.1445 0.8939
O ×4 at 0.9351 0.4809 0.1094
O ×4 at 0.7620 0.9513 0.1098
O ×4 at 0.7438 0.3678 0.3902
Volume 108.8 Å³ per formula unit, formation energy -570 kcal/mol

---

### Li4Fe2V3O10
Space group P1 (No. 1), 19 atoms in the conventional cell
Cell: a = 5.027 Å, b = 5.064 Å, c = 7.759 Å, α = 71.78 °, β = 72.11 °, γ = 80.61 °
Li ×1 at 0.5062 0.7801 0.4218
Li ×1 at 0.9583 0.4959 0.5137
Li ×1 at 0.4877 0.3921 0.2241
Li ×1 at 0.5010 0.1915 0.5878
V ×1 at 0.5057 0.0027 0.9968
V ×1 at 0.9998 0.6910 0.1099
V ×1 at 0.0161 0.3256 0.8818
Fe ×1 at 0.9997 0.9076 0.6839
Fe ×1 at 0.9970 0.1003 0.3112
O ×1 at 0.2312 0.9703 0.8653
O ×1 at 0.7831 0.6597 0.9467
O ×1 at 0.7729 0.8676 0.5355
O ×1 at 0.2592 0.7722 0.2264
O ×1 at 0.2121 0.5270 0.6722
O ×1 at 0.7721 0.4593 0.3335
O ×1 at 0.7614 0.2205 0.7678
O ×1 at 0.2420 0.1321 0.4579
O ×1 at 0.2255 0.3312 0.0572
O ×1 at 0.7622 0.0619 0.1305
Volume 178.1 Å³ per formula unit, formation energy -982 kcal/mol

---

### Li3Fe3VO8
Space group P1 (No. 1), 15 atoms in the conventional cell
Cell: a = 5.827 Å, b = 5.851 Å, c = 5.874 Å, α = 60.28 °, β = 60.48 °, γ = 89.89 °
Li ×1 at 0.0007 0.5015 0.4823
Li ×1 at 0.5302 0.5056 0.4697
Li ×1 at 0.4973 0.4937 0.0076
V ×1 at 0.0120 0.0251 0.9965
Fe ×1 at 0.5034 0.9926 0.0032
Fe ×1 at 0.4952 0.9950 0.5063
Fe ×1 at 0.9872 0.9798 0.5293
O ×1 at 0.7647 0.7780 0.9933
O ×1 at 0.2534 0.7817 0.9845
O ×1 at 0.2611 0.7850 0.4684
O ×1 at 0.7615 0.7721 0.4755
O ×1 at 0.2345 0.2299 0.5234
O ×1 at 0.7336 0.2137 0.5332
O ×1 at 0.7375 0.2220 0.0190
O ×1 at 0.2275 0.2243 0.0077
Volume 143.4 Å³ per formula unit, formation energy -694 kcal/mol